## Relaxed crystal structures (calculated, ±1.2 kcal/mol per atom)

### Sr4GeN4
Space group Pnna (No. 52), 36 atoms in the conventional cell
Cell: a = 6.044 Å, b = 11.687 Å, c = 9.783 Å
Sr ×8 at 0.6147 0.8703 0.6023
Sr ×4 at 0.2500 0.0000 0.0754
Sr ×4 at 0.1404 0.7500 0.7500
Ge ×4 at 0.2500 0.0000 0.7558
N ×8 at 0.0151 0.9297 0.6486
N ×8 at 0.4011 0.6151 0.6405
Volume 172.8 Å³ per formula unit, formation energy -128 kcal/mol

---

### Mg2LaH7
Space group P4_12_12 (No. 92), 40 atoms in the conventional cell
Cell: a = 6.303 Å, c = 9.492 Å
La ×4 at 0.7710 0.2290 0.7500
Mg ×8 at 0.5234 0.2375 0.3982
H ×8 at 0.5314 0.4680 0.6223
H ×8 at 0.5670 0.0635 0.5724
H ×8 at 0.8017 0.3357 0.4955
H ×4 at 0.2582 0.7418 0.7500
Volume 94.3 Å³ per formula unit, formation energy -94 kcal/mol

---

### Li4CrO5
Space group C2/c (No. 15), 40 atoms in the conventional cell
Cell: a = 8.570 Å, b = 5.722 Å, c = 7.719 Å, β = 97.91 °
Li ×8 at 0.1983 0.8355 0.6480
Li ×8 at 0.3929 0.1711 0.5552
Cr ×4 at 0.5000 0.6705 0.7500
O ×8 at 0.1836 0.1694 0.6589
O ×8 at 0.4109 0.8211 0.5703
O ×4 at 0.5000 0.3682 0.7500
Volume 93.7 Å³ per formula unit, formation energy -469 kcal/mol